K2NaCl3 polymorphs (calculated, machine-learned potential, ±0.9 kcal/mol)

A) I4/mmm, 166.0 Å³ per formula unit, energy above the lowest 2.3 kcal/mol; a = 4.297 Å, c = 17.982 Å
   K (0.000, 0.000, 0.333): 6 Cl at 3.00–3.14 Å
   Na (0.000, 0.000, 0.000): 6 Cl at 2.86–3.04 Å
   Cl (0.500, 0.500, 0.341): 1 Na at 2.86 Å, 5 K at 3.04–3.14 Å
   Cl (0.000, 0.000, 0.500): 2 K at 3.00 Å, 4 Na at 3.04 Å

B) P-3m1, 163.1 Å³ per formula unit, energy above the lowest 0.0 kcal/mol; a = 4.236 Å, c = 10.495 Å
   K (0.333, 0.667, 0.678): 6 Cl at 3.08 Å
   Na (0.000, 0.000, 0.000): 6 Cl at 2.87 Å
   Cl (0.333, 0.667, 0.144): 3 Na at 2.87 Å, 3 K at 3.08 Å
   Cl (0.000, 0.000, 0.500): 6 K at 3.08 Å


Solid-state reactions, energies at 0 K

3 KCl + ScN -> K3N + ScCl3   9.93 ± 0.3 eV
Ga2S3 + 2 LuN -> 2 GaN + Lu2S3   -2.07 ± 0.3 eV


2 KCl + CaSe ⟶ K2Se + CaCl2   1.54 ± 0.18 eV
2 Ag2O + HfBr4 ⟶ 4 AgBr + HfO2   -7.46 ± 0.18 eV
Ag2Se + CaF2 ⟶ 2 AgF + CaSe   4.35 ± 0.18 eV
2 La2Se3 + 3 ZrO2 ⟶ 2 La2O3 + 3 ZrSe2   6.39 ± 0.6 eV
4 AgF + ZrO2 ⟶ 2 Ag2O + ZrF4   -0.75 ± 0.18 eV
3 SrI2 + Al2S3 ⟶ 3 SrS + 2 AlI3   3.08 ± 0.3 eV
3 AgF + YBr3 ⟶ 3 AgBr + YF3   -5.91 ± 0.07 eV
Li2Se + MgI2 ⟶ 2 LiI + MgSe   -0.52 ± 0.18 eV
2 RbF + CaSe ⟶ Rb2Se + CaF2   -0.34 ± 0.18 eV
2 Sc2O3 + 3 ZrF4 ⟶ 4 ScF3 + 3 ZrO2   -3.20 ± 0.4 eV


Lowest-energy products of mixtures of solids, 0 K

KCl + Pm: no products of lower energy found

In2Se3 + ReSe2: no products of lower energy found

PbO2 + 2 Mn = Pb + 2 MnO
Formation energies (kJ/mol): PbO2 -272; Mn 0; Pb 0; MnO -394.
ΔE = 1×(0) + 2×(-394) − 1×(-272) − 2×(0) = -516 ± 10 kJ/mol

AlCl3 + CCl3: no products of lower energy found

9 MnTe + 5 Tl2Te3 = 9 MnTe2 + 2 Tl5Te3
Formation energies (kJ/mol): MnTe -114; Tl2Te3 -81; MnTe2 -130; Tl5Te3 -201.
ΔE = 9×(-130) + 2×(-201) − 9×(-114) − 5×(-81) = -141 ± 120 kJ/mol

HfS2 + Ga2S3: no products of lower energy found


Crystal structures (±3 kJ/mol per atom)

### K2LiTmCl6
Space group Fm-3m (No. 225), 40 atoms in the conventional cell
Cell: a = 10.117 Å
K ×8 at 0.7500 0.7500 0.7500; neighbours 12 Cl at 3.58 Å
Li ×4 at 0.0000 0.0000 0.5000; neighbours 6 Cl at 2.49 Å
Tm ×4 at 0.5000 0.0000 0.5000; neighbours 6 Cl at 2.57 Å
Cl ×24 at 0.7538 0.0000 0.5000; neighbours 1 Li at 2.49 Å, 1 Tm at 2.57 Å, 4 K at 3.58 Å
Volume 258.9 Å³ per formula unit, formation energy -2311 kJ/mol

### K3LuCl6
Space group Fm-3m (No. 225), 40 atoms in the conventional cell
Cell: a = 10.882 Å
K ×8 at 0.7500 0.2500 0.2500; neighbours 12 Cl at 3.85 Å
K ×4 at 0.5000 0.0000 0.0000; neighbours 6 Cl at 2.89 Å
Lu ×4 at 0.5000 0.5000 0.0000; neighbours 6 Cl at 2.55 Å
Cl ×24 at 0.7346 0.0000 0.5000; neighbours 1 Lu at 2.55 Å, 5 K at 2.89–3.85 Å
Volume 322.2 Å³ per formula unit, formation energy -2276 kJ/mol

### Rb2KLuCl6
Space group Fm-3m (No. 225), 40 atoms in the conventional cell
Cell: a = 10.906 Å
K ×4 at 0.0000 0.0000 0.0000; neighbours 6 Cl at 2.90 Å
Rb ×8 at 0.7500 0.2500 0.7500; neighbours 12 Cl at 3.86 Å
Lu ×4 at 0.5000 0.0000 0.0000; neighbours 6 Cl at 2.55 Å
Cl ×24 at 0.7343 0.0000 0.0000; neighbours 1 Lu at 2.55 Å, 1 K at 2.90 Å, 4 Rb at 3.86 Å
Volume 324.3 Å³ per formula unit, formation energy -2332 kJ/mol

### KMgCl3
Space group Pnma (No. 62), 20 atoms in the conventional cell
Cell: a = 6.946 Å, b = 9.818 Å, c = 6.872 Å
K ×4 at 0.9546 0.2500 0.0106; neighbours 10 Cl at 3.10–3.86 Å
Mg ×4 at 0.0000 0.0000 0.5000; neighbours 6 Cl at 2.49 Å
Cl ×8 at 0.7093 0.4693 0.2913; neighbours 2 Mg at 2.49 Å, 3 K at 3.10–3.36 Å
Cl ×4 at 0.4943 0.7500 0.0606; neighbours 2 Mg at 2.49 Å, 4 K at 3.11–3.86 Å
Volume 117.2 Å³ per formula unit, formation energy -1093 kJ/mol

### K2MgCl4
Space group I4/mmm (No. 139), 14 atoms in the conventional cell
Cell: a = 4.887 Å, c = 15.468 Å
K ×4 at 0.0000 0.0000 0.6420; neighbours 9 Cl at 3.05–3.47 Å
Mg ×2 at 0.5000 0.5000 0.5000; neighbours 6 Cl at 2.44–2.49 Å
Cl ×4 at 0.0000 0.0000 0.8393; neighbours 1 Mg at 2.49 Å, 5 K at 3.05–3.47 Å
Cl ×4 at 0.5000 0.0000 0.5000; neighbours 2 Mg at 2.44 Å, 4 K at 3.29 Å
Volume 184.7 Å³ per formula unit, formation energy -1526 kJ/mol

### K2MgMo2P2Cl2O10
Space group Cm (No. 8), 38 atoms in the conventional cell
Cell: a = 9.112 Å, b = 9.348 Å, c = 7.311 Å, β = 98.35 °
K ×4 at 0.9773 0.8038 0.4575; neighbours 5 O at 2.69–3.38 Å, 4 Cl at 3.27–3.53 Å
Mg ×2 at 0.9437 0.5000 0.7349; neighbours 3 O at 1.96–2.00 Å, 2 Cl at 2.38–2.58 Å
Mo ×2 at 0.7566 0.0000 0.9338; neighbours 5 O at 1.67–2.15 Å, 1 Cl at 2.79 Å
Mo ×2 at 0.7695 0.5000 0.0959; neighbours 5 O at 1.79–2.07 Å, 1 Cl at 2.62 Å
P ×4 at 0.5029 0.7474 0.9990; neighbours 4 O at 1.52–1.55 Å
Cl ×2 at 0.7741 0.5000 0.4551; neighbours 1 Mg at 2.38 Å, 1 Mo at 2.62 Å, 4 K at 3.27–3.39 Å
Cl ×2 at 0.6656 0.0000 0.5527; neighbours 1 Mg at 2.58 Å, 1 Mo at 2.79 Å, 4 K at 3.34–3.53 Å
O ×4 at 0.5750 0.8526 0.8734; neighbours 1 P at 1.55 Å, 1 Mg at 2.00 Å, 1 Mo at 2.15 Å, 1 K at 3.38 Å
O ×4 at 0.1172 0.8413 0.1222; neighbours 1 P at 1.52 Å, 1 Mo at 2.06 Å, 1 K at 2.94 Å
O ×2 at 0.7627 0.5000 0.8501; neighbours 1 Mo at 1.79 Å, 1 Mg at 1.96 Å
O ×4 at 0.9006 0.8436 0.8618; neighbours 1 P at 1.53 Å, 1 Mo at 2.08 Å, 1 K at 3.16 Å
O ×4 at 0.9224 0.6658 0.1322; neighbours 1 P at 1.53 Å, 1 Mo at 2.07 Å, 1 K at 2.69 Å
O ×2 at 0.7971 0.0000 0.1640; neighbours 1 Mo at 1.67 Å, 2 K at 3.11 Å
Volume 308.1 Å³ per formula unit, formation energy -4084 kJ/mol


Lowest-energy products of mixtures of solids, 0 K

KCl + Mo: no products of lower energy found

2 ReF7 + Hg2F2 -> 2 HgF2 + 2 ReF6
Formation energies (kJ/mol): ReF7 -1486.8; Hg2F2 -488.1; HgF2 -445.9; ReF6 -1388.5.
ΔE = 2×(-445.9) + 2×(-1388.5) − 2×(-1486.8) − 1×(-488.1) ≈ -207 ± 14 kJ/mol

Nd2Te3 + Tl: no products of lower energy found

ZnTe + Ho2Te3: no products of lower energy found

GeI4 + 2 Sr -> Ge + 2 SrI2
Formation energies (kJ/mol): GeI4 -160; Sr 0; Ge 0; SrI2 -568.
ΔE = 1×(0) + 2×(-568) − 1×(-160) − 2×(0) = -976 ± 13 kJ/mol

PtCl2 + HgCl2: no products of lower energy found